## Crystal structure (computed, ±0.03 eV per atom)

### Na3Mg3SnPS5O24
Space group P1 (No. 1), 111 atoms in the conventional cell
Cell: a = 8.583 Å, b = 8.587 Å, c = 21.892 Å, α = 90.22 °, β = 90.05 °, γ = 119.88 °
Na: neighbours 6 to 9 O at 2.27–3.04 Å
Mg: neighbours 6 O at 1.91–2.21 Å
Sn: neighbours 6 O at 1.93–2.08 Å
P: neighbours 4 O at 1.50–1.59 Å
S: neighbours 4 O at 1.43–1.52 Å
O: neighbours 0 to 1 S at 1.43–1.52 Å, 0 to 1 Mg at 1.91–2.21 Å, 0 to 2 Na at 2.27–3.04 Å, 0 to 1 P at 1.50–1.59 Å, 0 to 1 Sn at 1.93–2.08 Å
Volume 466.3 Å³ per formula unit, formation energy -79.81 eV per formula unit